Crystal structure (calculated, machine-learned potential, ±3 kJ/mol per atom)

### Tl2Ba2Mg3Cu4O12
Space group I4/mmm (No. 139), 46 atoms in the conventional cell
Cell: a = 3.752 Å, c = 40.959 Å
Ba ×4; neighbours 9 O at 2.75–3.07 Å
Mg ×4; neighbours 8 O at 2.28–2.41 Å
Mg ×2; neighbours 8 O at 2.35 Å
Tl ×4; neighbours 6 O at 2.01–2.66 Å
Cu ×4; neighbours 4 O at 1.88 Å
Cu ×4; neighbours 4 O at 1.88 Å
O ×8; neighbours 2 Cu at 1.88 Å, 2 Mg at 2.28 Å, 2 Ba at 2.75 Å
O ×8; neighbours 2 Cu at 1.88 Å, 4 Mg at 2.35–2.41 Å
O ×4; neighbours 5 Tl at 2.07–2.66 Å, 1 Ba at 3.07 Å
O ×4; neighbours 1 Tl at 2.01 Å, 4 Ba at 2.79 Å
Volume 288.3 Å³ per formula unit, formation energy -3644 kJ/mol